Crystal structures (calculated, machine-learned potential, ±0.03 eV/atom)

Li7Co3Mn2O12
Space group P2 (No. 3), 24 atoms in the conventional cell
Cell: a = 4.852 Å, b = 8.453 Å, c = 4.948 Å, β = 108.63 °
Li ×1 at 0.0000 0.8253 0.0000; neighbours 6 O at 1.96–2.18 Å
Li ×1 at 0.5000 0.6774 0.0000; neighbours 6 O at 2.07–2.17 Å
Li ×1 at 0.0000 0.5129 0.0000; neighbours 6 O at 1.94–2.16 Å
Li ×1 at 0.5000 0.3350 0.0000; neighbours 6 O at 2.08 Å
Li ×1 at 0.0000 0.1597 0.0000; neighbours 6 O at 1.96–2.12 Å
Li ×1 at 0.5000 0.9879 0.0000; neighbours 6 O at 2.03–2.18 Å
Li ×1 at 0.5000 0.8288 0.5000; neighbours 6 O at 1.98–2.05 Å
Mn ×1 at 0.0000 0.9922 0.5000; neighbours 6 O at 1.84–2.00 Å
Mn ×1 at 0.0000 0.3356 0.5000; neighbours 6 O at 1.89–1.93 Å
Co ×1 at 0.0000 0.6686 0.5000; neighbours 6 O at 1.91–1.95 Å
Co ×1 at 0.5000 0.5032 0.5000; neighbours 6 O at 1.87–1.96 Å
Co ×1 at 0.5000 0.1655 0.5000; neighbours 6 O at 1.88–1.94 Å
O ×2 at 0.2496 0.0110 0.2761; neighbours 1 Co at 1.88 Å, 1 Mn at 1.89 Å, 4 Li at 1.96–2.18 Å
O ×2 at 0.7805 0.8362 0.2705; neighbours 1 Mn at 1.84 Å, 1 Co at 1.91 Å, 4 Li at 1.96–2.07 Å
O ×2 at 0.2537 0.6568 0.2740; neighbours 2 Co at 1.87–1.91 Å, 4 Li at 1.94–2.08 Å
O ×2 at 0.7618 0.4979 0.2810; neighbours 1 Mn at 1.89 Å, 2 Co at 1.92–1.95 Å, 3 Li at 2.08–2.17 Å
O ×2 at 0.2552 0.3329 0.2794; neighbours 1 Mn at 1.89 Å, 2 Co at 1.94–1.96 Å, 3 Li at 2.09–2.16 Å
O ×2 at 0.7599 0.1694 0.2792; neighbours 1 Co at 1.91 Å, 2 Mn at 1.93–2.00 Å, 3 Li at 2.07–2.18 Å
Volume 192.3 Å³ per formula unit, formation energy -1.951 eV/atom

As2O9
Space group P2_1/c (No. 14), 44 atoms in the conventional cell
Cell: a = 7.458 Å, b = 13.540 Å, c = 7.764 Å, β = 115.97 °
As ×4 at 0.8292 0.3874 0.7834; neighbours 4 O at 1.60–1.83 Å
As ×4 at 0.3960 0.4435 0.0652; neighbours 3 O at 1.78–1.89 Å, 1 As at 2.67 Å
O ×4 at 0.2221 0.5452 0.0639; neighbours 2 As at 1.67–1.89 Å
O ×4 at 0.0559 0.3589 0.8365; neighbours 1 As at 1.60 Å
O ×4 at 0.6617 0.2820 0.7465; neighbours 1 O at 1.33 Å, 1 As at 1.83 Å
O ×4 at 0.7179 0.4368 0.5449; neighbours 1 O at 1.40 Å, 1 As at 1.79 Å
O ×4 at 0.5115 0.4456 0.4824; neighbours 2 O at 1.40–1.52 Å
O ×4 at 0.6160 0.5217 0.1602; neighbours 2 As at 1.78–1.82 Å
O ×4 at 0.0702 0.3615 0.4416; neighbours 1 O at 1.21 Å
O ×4 at 0.6815 0.2218 0.6209; neighbours 1 O at 1.33 Å
O ×4 at 0.1050 0.3626 0.3037; neighbours 1 O at 1.21 Å
Volume 176.2 Å³ per formula unit, formation energy -0.431 eV/atom

Ba4CaTi5O15
Space group P1 (No. 1), 25 atoms in the conventional cell
Cell: a = 3.931 Å, b = 4.013 Å, c = 19.814 Å, α = 89.62 °, β = 89.98 °, γ = 89.99 °
Ba ×1 at 0.9983 0.0030 0.8052; neighbours 12 O at 2.74–2.94 Å
Ba ×1 at 0.0008 0.0052 0.6022; neighbours 12 O at 2.76–2.93 Å
Ba ×1 at 0.0021 0.0079 0.3997; neighbours 12 O at 2.76–2.92 Å
Ba ×1 at 0.0006 0.0121 0.1974; neighbours 12 O at 2.75–2.97 Å
Ca ×1 at 0.9990 0.0719 0.0034; neighbours 11 O at 2.44–3.15 Å
Ti ×1 at 0.4978 0.5221 0.9081; neighbours 6 O at 1.82–2.19 Å
Ti ×1 at 0.4938 0.5197 0.7062; neighbours 6 O at 1.85–2.17 Å
Ti ×1 at 0.5065 0.5222 0.5037; neighbours 6 O at 1.85–2.17 Å
Ti ×1 at 0.5063 0.5250 0.3011; neighbours 6 O at 1.85–2.17 Å
Ti ×1 at 0.4999 0.5329 0.0983; neighbours 6 O at 1.82–2.20 Å
O ×1 at 0.5000 0.4585 0.9993; neighbours 2 Ti at 1.82–1.99 Å, 3 Ca at 2.50–3.15 Å
O ×1 at 0.5007 0.4896 0.8008; neighbours 2 Ti at 1.88–2.13 Å, 4 Ba at 2.76–2.86 Å
O ×1 at 0.5004 0.4922 0.5984; neighbours 2 Ti at 1.88–2.14 Å, 4 Ba at 2.77–2.85 Å
O ×1 at 0.4987 0.4951 0.3958; neighbours 2 Ti at 1.88–2.14 Å, 4 Ba at 2.76–2.86 Å
O ×1 at 0.4990 0.4973 0.1937; neighbours 2 Ti at 1.90–2.13 Å, 4 Ba at 2.76–2.86 Å
O ×1 at 0.0002 0.4761 0.9043; neighbours 2 Ti at 1.97–1.98 Å, 2 Ca at 2.54–3.10 Å, 2 Ba at 2.74–2.88 Å
O ×1 at 0.0037 0.4867 0.7010; neighbours 2 Ti at 1.93–2.01 Å, 4 Ba at 2.76–2.94 Å
O ×1 at 0.9970 0.4897 0.4984; neighbours 2 Ti at 1.94–2.01 Å, 4 Ba at 2.76–2.93 Å
O ×1 at 0.9965 0.4930 0.2959; neighbours 2 Ti at 1.93–2.01 Å, 4 Ba at 2.75–2.92 Å
O ×1 at 0.9998 0.4911 0.0920; neighbours 2 Ti at 1.98 Å, 2 Ca at 2.44–2.91 Å, 2 Ba at 2.83–2.97 Å
O ×1 at 0.4997 0.9756 0.9060; neighbours 2 Ti at 1.82–2.19 Å, 2 Ca at 2.78 Å, 2 Ba at 2.80 Å
O ×1 at 0.5019 0.9796 0.7017; neighbours 2 Ti at 1.85–2.17 Å, 4 Ba at 2.78–2.85 Å
O ×1 at 0.4989 0.9824 0.4991; neighbours 2 Ti at 1.85–2.17 Å, 4 Ba at 2.78–2.84 Å
O ×1 at 0.4984 0.9856 0.2965; neighbours 2 Ti at 1.85–2.17 Å, 4 Ba at 2.77–2.85 Å
O ×1 at 0.5000 0.9855 0.0917; neighbours 2 Ti at 1.82–2.20 Å, 2 Ca at 2.65 Å, 2 Ba at 2.87 Å
Volume 312.6 Å³ per formula unit, formation energy -3.432 eV/atom

TeO3
Space group P2_1 (No. 4), 24 atoms in the conventional cell
Cell: a = 6.560 Å, b = 7.969 Å, c = 6.668 Å, β = 116.88 °
Te ×2 at 0.6022 0.5427 0.3912; neighbours 6 O at 1.77–2.03 Å
Te ×2 at 0.9320 0.0404 0.2243; neighbours 5 O at 1.85–1.91 Å
Te ×2 at 0.3636 0.9185 0.0994; neighbours 6 O at 1.87–2.00 Å
O ×2 at 0.4467 0.0710 0.3371; neighbours 2 Te at 1.87–1.99 Å
O ×2 at 0.8629 0.3886 0.5536; neighbours 2 Te at 1.91–1.98 Å
O ×2 at 0.0381 0.9704 0.0194; neighbours 2 Te at 1.88–2.00 Å
O ×2 at 0.5840 0.2441 0.6926; neighbours 2 Te at 1.88–1.94 Å
O ×2 at 0.8638 0.6948 0.5610; neighbours 2 Te at 1.90–1.98 Å
O ×2 at 0.6907 0.5660 0.1380; neighbours 2 Te at 1.87–2.03 Å
O ×2 at 0.6209 0.9007 0.7637; neighbours 1 Te at 1.77 Å
O ×2 at 0.3048 0.3996 0.8061; neighbours 2 Te at 1.85–1.98 Å
O ×2 at 0.7386 0.2302 0.1163; neighbours 2 Te at 1.89–1.97 Å
Volume 51.8 Å³ per formula unit, formation energy -0.719 eV/atom

MnP2O7
Space group Pa-3 (No. 205), 40 atoms in the conventional cell
Cell: a = 7.841 Å
Mn ×4 at 0.0000 0.0000 0.0000; neighbours 6 O at 1.85 Å
P ×8 at 0.1166 0.8834 0.3834; neighbours 4 O at 1.50–1.58 Å
O ×4 at 0.0000 0.0000 0.5000; neighbours 2 P at 1.58 Å
O ×24 at 0.0566 0.7017 0.3918; neighbours 1 P at 1.50 Å, 1 Mn at 1.85 Å
Volume 120.5 Å³ per formula unit, formation energy -2.164 eV/atom
Same arrangement of atoms: HfV2O7, V2SiO7, TiP2O7

K2RuO5
Space group P2_12_12_1 (No. 19), 32 atoms in the conventional cell
Cell: a = 6.166 Å, b = 7.764 Å, c = 11.297 Å
K ×4 at 0.4520 0.1155 0.4541; neighbours 7 O at 2.61–2.84 Å
K ×4 at 0.0187 0.3382 0.1759; neighbours 8 O at 2.63–2.91 Å
Ru ×4 at 0.4412 0.5643 0.3610; neighbours 5 O at 1.75–1.82 Å
O ×4 at 0.0527 0.0411 0.5119; neighbours 1 Ru at 1.79 Å, 3 K at 2.61–2.76 Å
O ×4 at 0.2387 0.3939 0.3715; neighbours 1 Ru at 1.82 Å, 3 K at 2.63–2.70 Å
O ×4 at 0.7111 0.1241 0.2682; neighbours 1 Ru at 1.80 Å, 3 K at 2.64–2.85 Å
O ×4 at 0.3137 0.0514 0.2180; neighbours 1 Ru at 1.76 Å, 3 K at 2.84–2.91 Å
O ×4 at 0.6070 0.2584 0.0641; neighbours 1 Ru at 1.75 Å, 3 K at 2.80–2.90 Å
Volume 135.2 Å³ per formula unit, formation energy -1.115 eV/atom

* * *

Er2O3 with oxides of group 14 (±0.18 eV)

| element | reaction | reaction energy per formula unit formed (eV) | change in volume (%) |
| --- | --- | --- | --- |
| Si | 2 SiO2 + Er2O3 ⟶ Er2Si2O7 | -1.11 | -4.3 |
| Ge | 2 GeO2 + Er2O3 ⟶ Er2Ge2O7 | -1.11 | 10.6 |
| Sn | 2 SnO2 + Er2O3 ⟶ Er2Sn2O7 | -0.85 | -4.4 |
| Pb | 2 PbO2 + Er2O3 ⟶ Pb2Er2O7 | -0.59 | -3.2 |

* * *

Crystal structures (±0.7 kcal/mol per atom)

### MgBi2O5
Space group P2_1 (No. 4), 16 atoms in the conventional cell
Cell: a = 3.926 Å, b = 11.114 Å, c = 5.186 Å, β = 99.30 °
Mg ×2 at 0.7054 0.2236 0.8131
Bi ×2 at 0.3351 0.0635 0.2357
Bi ×2 at 0.6869 0.8734 0.7946
O ×2 at 0.7722 0.7304 0.0585
O ×2 at 0.6949 0.0515 0.9625
O ×2 at 0.2279 0.8816 0.9604
O ×2 at 0.2300 0.4535 0.5366
O ×2 at 0.4205 0.7315 0.5683
Volume 111.7 Å³ per formula unit, formation energy -267 kcal/mol

### NaSr2OsO6
Space group Fm-3m (No. 225), 40 atoms in the conventional cell
Cell: a = 8.031 Å
Na ×4 at 0.5000 0.5000 0.5000
Sr ×8 at 0.7500 0.7500 0.2500
Os ×4 at 0.0000 0.5000 0.5000
O ×24 at 0.7323 0.0000 0.5000
Volume 129.5 Å³ per formula unit, formation energy -480 kcal/mol
Same arrangement of atoms: Cs2LiInF6, Rb2AgRhF6, Ba2PrZrO6, Cs2TlScF6

### Au2Se2O7
Space group Pba2 (No. 32), 22 atoms in the conventional cell
Cell: a = 6.905 Å, b = 11.351 Å, c = 3.987 Å
Au ×4 at 0.1928 0.4356 0.4988
Se ×4 at 0.1044 0.1729 0.2378
O ×2 at 0.0000 0.5000 0.8087
O ×4 at 0.3774 0.3754 0.1417
O ×4 at 0.0326 0.2897 0.4839
O ×4 at 0.8408 0.9172 0.5687
Volume 156.3 Å³ per formula unit, formation energy -124 kcal/mol

* * *

Crystal structures (±1.2 kcal/mol per atom)

LaNd3Ga4O12
Space group Pm (No. 6), 20 atoms in the conventional cell
Cell: a = 5.425 Å, b = 7.690 Å, c = 5.484 Å, β = 90.09 °
La ×1; neighbours 12 O at 2.40–3.28 Å
Nd ×1; neighbours 12 O at 2.35–3.32 Å
Nd ×1; neighbours 12 O at 2.35–3.33 Å
Nd ×1; neighbours 12 O at 2.34–3.26 Å
Ga ×2; neighbours 6 O at 1.96–1.99 Å
Ga ×2; neighbours 6 O at 1.96–1.98 Å
O ×1; neighbours 2 Ga at 1.98 Å, 2 Nd at 2.35–3.11 Å, 2 La at 2.54–3.02 Å
O ×1; neighbours 2 Ga at 1.98 Å, 2 La at 2.40–3.06 Å, 2 Nd at 2.44–3.11 Å
O ×1; neighbours 2 Ga at 1.96 Å, 4 Nd at 2.34–3.12 Å
O ×1; neighbours 2 Ga at 1.96 Å, 4 Nd at 2.35–3.13 Å
O ×2; neighbours 2 Ga at 1.97 Å, 3 Nd at 2.37–3.33 Å, 1 La at 2.63 Å
O ×2; neighbours 2 Ga at 1.96 Å, 1 La at 2.41 Å, 3 Nd at 2.59–3.26 Å
O ×2; neighbours 2 Ga at 1.98 Å, 3 Nd at 2.38–2.72 Å, 1 La at 3.28 Å
O ×2; neighbours 2 Ga at 1.97 Å, 3 Nd at 2.38–3.32 Å, 1 La at 2.73 Å
Volume 228.7 Å³ per formula unit, formation energy -1420 kcal/mol

CuMn7P12O48
Space group P1 (No. 1), 68 atoms in the conventional cell
Cell: a = 7.963 Å, b = 8.334 Å, c = 11.180 Å, α = 90.03 °, β = 90.42 °, γ = 90.08 °
Mn: neighbours 6 O at 1.80–1.94 Å
Cu: neighbours 6 O at 1.86–1.95 Å
P: neighbours 4 O at 1.50–1.60 Å
O: neighbours 1 P at 1.50–1.60 Å, 0 to 1 Mn at 1.80–1.94 Å, 0 to 1 Cu at 1.86–1.95 Å
Volume 741.9 Å³ per formula unit, formation energy -3033 kcal/mol

Mn3CrP4O16
Space group Pm (No. 6), 24 atoms in the conventional cell
Cell: a = 4.728 Å, b = 5.795 Å, c = 9.610 Å, β = 90.86 °
Mn ×1; neighbours 6 O at 1.86–2.23 Å
Mn ×1; neighbours 6 O at 1.84–2.24 Å
Mn ×1; neighbours 6 O at 1.85–2.22 Å
Cr ×1; neighbours 6 O at 1.91–2.05 Å
P ×1; neighbours 4 O at 1.51–1.55 Å
P ×1; neighbours 4 O at 1.50–1.57 Å
P ×1; neighbours 4 O at 1.52–1.54 Å
P ×1; neighbours 4 O at 1.52–1.55 Å
O ×1; neighbours 1 P at 1.51 Å, 1 Cr at 1.91 Å
O ×2; neighbours 1 P at 1.55 Å, 2 Mn at 1.97–2.22 Å
O ×1; neighbours 1 P at 1.53 Å, 1 Mn at 1.84 Å
O ×1; neighbours 1 P at 1.52 Å, 1 Mn at 1.86 Å
O ×2; neighbours 1 P at 1.57 Å, 1 Mn at 2.02 Å, 1 Cr at 2.05 Å
O ×1; neighbours 1 P at 1.52 Å, 1 Mn at 1.89 Å
O ×1; neighbours 1 P at 1.52 Å, 1 Mn at 1.86 Å
O ×2; neighbours 1 P at 1.54 Å, 2 Mn at 1.98–2.23 Å
O ×1; neighbours 1 P at 1.50 Å, 1 Cr at 1.92 Å
O ×1; neighbours 1 P at 1.53 Å, 1 Mn at 1.85 Å
O ×2; neighbours 1 P at 1.55 Å, 1 Cr at 2.02 Å, 1 Mn at 2.24 Å
O ×1; neighbours 1 P at 1.52 Å, 1 Mn at 1.88 Å
Volume 263.3 Å³ per formula unit, formation energy -1310 kcal/mol

H26P4N4TeO20
Space group P2_1/c (No. 14), 110 atoms in the conventional cell
Cell: a = 6.656 Å, b = 21.266 Å, c = 7.939 Å, β = 117.26 °
Te ×2; neighbours 6 O at 1.90–1.92 Å
P ×4; neighbours 4 O at 1.49–1.62 Å
P ×4; neighbours 4 O at 1.49–1.61 Å
H ×4; neighbours 1 N at 1.03 Å
H ×4; neighbours 1 N at 1.03 Å
H ×4; neighbours 1 N at 1.02 Å
H ×4; neighbours 1 N at 1.01 Å
H ×4; neighbours 1 N at 1.03 Å
H ×4; neighbours 1 N at 1.03 Å
H ×4; neighbours 1 N at 1.02 Å
H ×4; neighbours 1 N at 1.03 Å
H ×4; neighbours 1 O at 1.00 Å
H ×4; neighbours 1 O at 0.99 Å
H ×4; neighbours 1 O at 0.99 Å
H ×4; neighbours 1 O at 1.00 Å
H ×4; neighbours 1 O at 0.99 Å
N ×4; neighbours 4 H at 1.01–1.03 Å
N ×4; neighbours 4 H at 1.02 Å
O ×4; neighbours 1 H at 1.00 Å, 1 Te at 1.91 Å
O ×4; neighbours 1 H at 0.99 Å, 1 Te at 1.92 Å
O ×4; neighbours 1 H at 0.99 Å, 1 Te at 1.90 Å
O ×4; neighbours 1 P at 1.49 Å
O ×4; neighbours 1 P at 1.50 Å
O ×4; neighbours 1 H at 1.00 Å, 1 P at 1.57 Å
O ×4; neighbours 1 P at 1.50 Å
O ×4; neighbours 1 P at 1.49 Å
O ×4; neighbours 1 H at 0.99 Å, 1 P at 1.56 Å
O ×4; neighbours 2 P at 1.61 Å
Volume 499.5 Å³ per formula unit, formation energy -1621 kcal/mol

* * *

Sm2O3 with oxides of the 3d metals (±1.9 kcal/mol)

| element | reaction | energy per formula unit of product (kcal/mol) | change in volume (%) |
| --- | --- | --- | --- |
| Sc | Sc2O3 + Sm2O3 ⟶ 2 SmScO3 | -3 | -9.9 |
| Cr | Cr2O3 + Sm2O3 ⟶ 2 SmCrO3 | -11 | -12.7 |
| Fe | Fe2O3 + Sm2O3 ⟶ 2 SmFeO3 | -8 | -11.2 |

* * *

Fe2O3 with oxides of the alkali metals (±0.2 eV)

| element | reaction | reaction energy per formula unit formed (eV) |
| --- | --- | --- |
| Na | Na2O + 2 Fe2O3 = Na2Fe4O7 | −0.66 |
| K | K2O + 2 Fe2O3 = K2Fe4O7 | −2.20 |
| Rb | Rb2O + 2 Fe2O3 = Rb2Fe4O7 | −2.10 |